## Relaxed crystal structures (computed, ±3 kJ/mol per atom)

### Eu3AlO5
Space group Ima2 (No. 46), 36 atoms in the conventional cell
Cell: a = 10.932 Å, b = 6.691 Å, c = 6.657 Å
Eu ×4 at 0.5000 0.0000 0.7579
Eu ×4 at 0.7500 0.1752 0.0676
Eu ×4 at 0.7500 0.8254 0.4245
Al ×4 at 0.5000 0.5000 0.7531
O ×4 at 0.2500 0.9755 0.7492
O ×8 at 0.6079 0.6230 0.6051
O ×8 at 0.5990 0.3466 0.8937
Volume 121.7 Å³ per formula unit, formation energy -2894 kJ/mol

---

### Eu4Al2O9
Space group P2_1/c (No. 14), 60 atoms in the conventional cell
Cell: a = 7.550 Å, b = 10.637 Å, c = 11.176 Å, β = 109.07 °
Eu ×4 at 0.0247 0.5900 0.3073
Eu ×4 at 0.5241 0.6043 0.2865
Eu ×4 at 0.3356 0.8741 0.4321
Eu ×4 at 0.8363 0.8776 0.4146
Al ×4 at 0.2206 0.8136 0.1281
Al ×4 at 0.6526 0.8160 0.1167
O ×4 at 0.5670 0.5077 0.8953
O ×4 at 0.0765 0.4961 0.8943
O ×4 at 0.7001 0.5289 0.6688
O ×4 at 0.6384 0.7294 0.4638
O ×4 at 0.2155 0.5278 0.6628
O ×4 at 0.4336 0.7396 0.6162
O ×4 at 0.0767 0.7346 0.4797
O ×4 at 0.7851 0.7727 0.7473
O ×4 at 0.2320 0.7705 0.7662
Volume 212.1 Å³ per formula unit, formation energy -5047 kJ/mol

---

### Eu3Al5O12
Space group Ia-3d (No. 230), 160 atoms in the conventional cell
Cell: a = 12.091 Å
Eu ×24 at 0.0000 0.2500 0.6250
Al ×24 at 0.0000 0.2500 0.8750
Al ×16 at 0.2500 0.2500 0.2500
O ×96 at 0.3984 0.2010 0.7182
Volume 221.0 Å³ per formula unit, formation energy -6798 kJ/mol

---

### EuAl2O4
Space group P2_1 (No. 4), 28 atoms in the conventional cell
Cell: a = 5.149 Å, b = 8.769 Å, c = 8.402 Å, β = 93.37 °
Eu ×2 at 0.2518 0.5003 0.4911
Eu ×2 at 0.1974 0.4932 0.0300
Al ×2 at 0.7094 0.3301 0.1906
Al ×2 at 0.7288 0.3374 0.7999
Al ×2 at 0.2223 0.1673 0.7088
Al ×2 at 0.8022 0.6698 0.6794
O ×2 at 0.4367 0.6701 0.2648
O ×2 at 0.5947 0.8168 0.7307
O ×2 at 0.3413 0.9897 0.3290
O ×2 at 0.8983 0.4822 0.2681
O ×2 at 0.9381 0.7924 0.1688
O ×2 at 0.8988 0.1637 0.2076
O ×2 at 0.8843 0.7186 0.4858
O ×2 at 0.6434 0.3861 0.9919
Volume 94.7 Å³ per formula unit, formation energy -2332 kJ/mol

---

### Eu2Al4O9
Space group Pbam (No. 55), 30 atoms in the conventional cell
Cell: a = 7.383 Å, b = 8.347 Å, c = 5.638 Å
Eu ×4 at 0.1566 0.1861 0.0000
Al ×4 at 0.0000 0.5000 0.2580
Al ×4 at 0.1388 0.8370 0.5000
O ×2 at 0.0000 0.0000 0.5000
O ×8 at 0.0988 0.7198 0.7558
O ×4 at 0.1477 0.4267 0.5000
O ×4 at 0.1635 0.4538 0.0000
Volume 173.7 Å³ per formula unit, formation energy -4918 kJ/mol

---

### EuAlO3
Space group Pnma (No. 62), 20 atoms in the conventional cell
Cell: a = 5.283 Å, b = 7.422 Å, c = 5.244 Å
Eu ×4 at 0.4645 0.7500 0.9930
Al ×4 at 0.5000 0.5000 0.5000
O ×4 at 0.0133 0.7500 0.0691
O ×8 at 0.2147 0.5365 0.7150
Volume 51.4 Å³ per formula unit, formation energy -1706 kJ/mol